Relaxed crystal structures (calculated, ±1.2 kcal/mol per atom)

### W3O10
Space group Cm (No. 8), 26 atoms in the conventional cell
Cell: a = 7.363 Å, b = 12.391 Å, c = 5.267 Å, β = 133.11 °
W ×4 at 0.7533 0.7644 0.0504; neighbours 6 O at 1.76–2.14 Å
W ×2 at 0.4728 0.5000 0.8884; neighbours 6 O at 1.69–2.53 Å
O ×4 at 0.9927 0.7072 0.9999; neighbours 2 W at 1.78–2.08 Å
O ×4 at 0.7901 0.8953 0.9273; neighbours 2 W at 1.83–1.98 Å
O ×4 at 0.6981 0.6093 0.0474; neighbours 2 W at 1.84–1.96 Å
O ×4 at 0.9991 0.7693 0.5051; neighbours 2 W at 1.76–2.14 Å
O ×2 at 0.2326 0.0000 0.5372; neighbours 1 W at 2.53 Å
O ×2 at 0.2981 0.5000 0.4536; neighbours 1 W at 1.69 Å
Volume 175.4 Å³ per formula unit, formation energy -543 kcal/mol

### NbSb3O8
Space group P1 (No. 1), 48 atoms in the conventional cell
Cell: a = 4.851 Å, b = 5.462 Å, c = 23.512 Å, α = 90.12 °, β = 90.00 °, γ = 90.13 °
Nb ×1 at 0.0051 0.1297 0.0367; neighbours 6 O at 1.88–2.08 Å
Nb ×1 at 0.4872 0.3934 0.2861; neighbours 6 O at 1.83–2.10 Å
Nb ×1 at 0.9991 0.8743 0.7866; neighbours 6 O at 1.88–2.08 Å
Nb ×1 at 0.0066 0.8934 0.2863; neighbours 6 O at 1.82–2.11 Å
Sb ×1 at 0.5406 0.0231 0.6596; neighbours 4 O at 2.02–2.26 Å
Sb ×1 at 0.5430 0.0338 0.1608; neighbours 4 O at 2.01–2.29 Å
Sb ×1 at 0.9978 0.1246 0.5360; neighbours 6 O at 1.94–2.03 Å
Sb ×1 at 0.4948 0.3739 0.7838; neighbours 6 O at 1.93–2.03 Å
Sb ×1 at 0.0460 0.4720 0.9102; neighbours 4 O at 2.02–2.29 Å
Sb ×1 at 0.0385 0.4714 0.4111; neighbours 4 O at 2.02–2.27 Å
Sb ×1 at 0.9606 0.5313 0.6606; neighbours 4 O at 2.02–2.32 Å
Sb ×1 at 0.9523 0.5325 0.1602; neighbours 4 O at 2.01–2.27 Å
Sb ×1 at 0.4991 0.6244 0.5357; neighbours 6 O at 1.94–2.03 Å
Sb ×1 at 0.5093 0.6300 0.0341; neighbours 6 O at 1.93–2.02 Å
Sb ×1 at 0.4615 0.9778 0.9099; neighbours 4 O at 2.01–2.26 Å
Sb ×1 at 0.4572 0.9727 0.4110; neighbours 4 O at 2.02–2.27 Å
O ×1 at 0.2989 0.0800 0.7575; neighbours 1 Nb at 1.96 Å, 1 Sb at 1.96 Å
O ×1 at 0.3051 0.0666 0.2573; neighbours 2 Nb at 1.86–2.10 Å
O ×1 at 0.7900 0.1489 0.8085; neighbours 1 Nb at 1.88 Å, 1 Sb at 1.98 Å
O ×1 at 0.7884 0.1436 0.3106; neighbours 2 Nb at 1.82–2.08 Å
O ×1 at 0.1593 0.1447 0.4563; neighbours 3 Sb at 2.03–2.16 Å
O ×1 at 0.1697 0.1517 0.9552; neighbours 2 Sb at 2.01–2.13 Å, 1 Nb at 2.08 Å
O ×1 at 0.8398 0.1779 0.6120; neighbours 3 Sb at 1.97–2.32 Å
O ×1 at 0.8388 0.1858 0.1121; neighbours 1 Nb at 1.97 Å, 2 Sb at 2.01–2.27 Å
O ×1 at 0.3420 0.3192 0.8614; neighbours 3 Sb at 1.99–2.26 Å
O ×1 at 0.3299 0.3122 0.3623; neighbours 1 Nb at 2.00 Å, 2 Sb at 2.02–2.27 Å
O ×1 at 0.6673 0.3510 0.7053; neighbours 3 Sb at 2.02–2.18 Å
O ×1 at 0.6662 0.3542 0.2068; neighbours 2 Sb at 2.02–2.14 Å, 1 Nb at 2.07 Å
O ×1 at 0.2964 0.3411 0.5624; neighbours 2 Sb at 1.94–1.97 Å
O ×1 at 0.2940 0.3562 0.0609; neighbours 1 Sb at 1.93 Å, 1 Nb at 1.95 Å
O ×1 at 0.8002 0.4221 0.0057; neighbours 1 Sb at 1.93 Å, 1 Nb at 2.02 Å
O ×1 at 0.7986 0.4154 0.5060; neighbours 2 Sb at 1.98 Å
O ×1 at 0.2051 0.5823 0.7553; neighbours 1 Sb at 1.93 Å, 1 Nb at 2.02 Å
O ×1 at 0.1906 0.5671 0.2576; neighbours 2 Nb at 1.85–2.11 Å
O ×1 at 0.7075 0.6436 0.3107; neighbours 2 Nb at 1.83–2.07 Å
O ×1 at 0.7114 0.6468 0.8108; neighbours 1 Sb at 1.93 Å, 1 Nb at 1.95 Å
O ×1 at 0.3389 0.6500 0.9556; neighbours 3 Sb at 2.02–2.17 Å
O ×1 at 0.3371 0.6445 0.4562; neighbours 3 Sb at 2.03–2.16 Å
O ×1 at 0.6569 0.6787 0.6118; neighbours 3 Sb at 1.97–2.26 Å
O ×1 at 0.6596 0.6862 0.1119; neighbours 3 Sb at 1.99–2.29 Å
O ×1 at 0.1672 0.8200 0.8617; neighbours 1 Nb at 1.97 Å, 2 Sb at 2.01–2.29 Å
O ×1 at 0.1656 0.8126 0.3623; neighbours 1 Nb at 2.00 Å, 2 Sb at 2.02–2.27 Å
O ×1 at 0.8323 0.8497 0.7053; neighbours 2 Sb at 2.02–2.12 Å, 1 Nb at 2.08 Å
O ×1 at 0.8292 0.8537 0.2064; neighbours 2 Sb at 2.01–2.15 Å, 1 Nb at 2.08 Å
O ×1 at 0.2015 0.8415 0.5624; neighbours 2 Sb at 1.94–1.97 Å
O ×1 at 0.2119 0.8543 0.0583; neighbours 1 Nb at 1.88 Å, 1 Sb at 1.98 Å
O ×1 at 0.6989 0.9152 0.5059; neighbours 2 Sb at 1.97 Å
O ×1 at 0.7031 0.9247 0.0078; neighbours 1 Nb at 1.96 Å, 1 Sb at 1.96 Å
Volume 155.8 Å³ per formula unit, formation energy -538 kcal/mol

### LiScSiO4
Space group Pnma (No. 62), 28 atoms in the conventional cell
Cell: a = 10.387 Å, b = 5.942 Å, c = 4.790 Å
Li ×4 at 0.5000 0.0000 0.5000; neighbours 6 O at 2.14–2.21 Å
Sc ×4 at 0.2740 0.2500 0.0082; neighbours 6 O at 2.05–2.17 Å
Si ×4 at 0.4098 0.7500 0.0696; neighbours 4 O at 1.60–1.65 Å
O ×8 at 0.8323 0.5391 0.2806; neighbours 1 Si at 1.65 Å, 2 Sc at 2.08–2.17 Å, 1 Li at 2.21 Å
O ×4 at 0.5997 0.2500 0.2639; neighbours 1 Si at 1.60 Å, 1 Sc at 2.11 Å, 2 Li at 2.14 Å
O ×4 at 0.0531 0.7500 0.3005; neighbours 1 Si at 1.61 Å, 1 Sc at 2.05 Å, 2 Li at 2.14 Å
Volume 73.9 Å³ per formula unit, formation energy -543 kcal/mol

### Mg8Fe3N8
Space group Cm (No. 8), 38 atoms in the conventional cell
Cell: a = 15.855 Å, b = 4.275 Å, c = 6.880 Å, β = 107.08 °
Mg ×2 at 0.0408 0.0000 0.2251; neighbours 5 N at 2.16–2.35 Å
Mg ×2 at 0.4576 0.5000 0.7790; neighbours 5 N at 2.16–2.28 Å
Mg ×2 at 0.3317 0.0000 0.5575; neighbours 5 N at 2.11–2.31 Å
Mg ×2 at 0.1767 0.5000 0.4298; neighbours 5 N at 2.12–2.21 Å
Mg ×2 at 0.4092 0.0000 0.0598; neighbours 4 N at 2.09–2.16 Å
Mg ×2 at 0.0881 0.5000 0.9592; neighbours 5 N at 2.10–2.49 Å
Mg ×2 at 0.3405 0.5000 0.2693; neighbours 4 N at 2.14–2.26 Å
Mg ×2 at 0.1549 0.0000 0.7233; neighbours 4 N at 2.14–2.25 Å
Fe ×2 at 0.0268 0.5000 0.5366; neighbours 3 N at 1.88–2.16 Å
Fe ×2 at 0.2054 0.0000 0.1840; neighbours 3 N at 1.77–1.84 Å
Fe ×2 at 0.2873 0.5000 0.8098; neighbours 3 N at 1.80–1.90 Å
N ×2 at 0.1005 0.0000 0.9794; neighbours 1 Fe at 1.84 Å, 5 Mg at 2.15–2.28 Å
N ×2 at 0.3934 0.5000 0.0167; neighbours 1 Fe at 1.86 Å, 5 Mg at 2.14–2.35 Å
N ×2 at 0.1800 0.0000 0.4176; neighbours 1 Fe at 1.77 Å, 5 Mg at 2.14–2.31 Å
N ×2 at 0.3204 0.5000 0.5813; neighbours 1 Fe at 1.80 Å, 5 Mg at 2.16–2.26 Å
N ×2 at 0.3232 0.0000 0.2448; neighbours 1 Fe at 1.79 Å, 4 Mg at 2.11–2.16 Å
N ×2 at 0.1618 0.5000 0.7263; neighbours 2 Fe at 1.90–2.16 Å, 4 Mg at 2.12–2.24 Å
N ×2 at 0.0358 0.5000 0.2670; neighbours 1 Fe at 1.90 Å, 5 Mg at 2.09–2.49 Å
N ×2 at 0.4659 0.0000 0.7336; neighbours 1 Fe at 1.88 Å, 4 Mg at 2.10–2.17 Å
Volume 222.8 Å³ per formula unit, formation energy -224 kcal/mol

### NiGa2O4
Space group Cm (No. 8), 112 atoms in the conventional cell
Cell: a = 10.064 Å, b = 5.875 Å, c = 19.228 Å, β = 99.88 °
Ga ×2 at 0.8079 0.5000 0.9386; neighbours 4 O at 1.85–1.92 Å
Ga ×4 at 0.0329 0.7526 0.8422; neighbours 6 O at 1.92–2.05 Å
Ga ×2 at 0.1560 0.5000 0.9715; neighbours 6 O at 1.93–2.02 Å
Ga ×2 at 0.0588 0.5000 0.6852; neighbours 4 O at 1.85–1.90 Å
Ga ×2 at 0.7579 0.5000 0.7496; neighbours 4 O at 1.85–1.87 Å
Ga ×4 at 0.7823 0.2499 0.5930; neighbours 6 O at 1.95–2.01 Å
Ga ×2 at 0.3067 0.5000 0.4354; neighbours 4 O at 1.85–1.89 Å
Ga ×2 at 0.2539 0.5000 0.2531; neighbours 4 O at 1.85–1.88 Å
Ga ×4 at 0.0303 0.2499 0.3438; neighbours 6 O at 1.95–2.00 Å
Ga ×2 at 0.0059 0.5000 0.5015; neighbours 4 O at 1.85–1.88 Å
Ga ×2 at 0.5542 0.5000 0.1855; neighbours 4 O at 1.85–1.89 Å
Ga ×4 at 0.7781 0.7511 0.0951; neighbours 6 O at 1.94–2.02 Å
Ni ×2 at 0.5006 0.5000 0.9997; neighbours 4 O at 1.94–1.98 Å
Ni ×2 at 0.2849 0.5000 0.8426; neighbours 6 O at 2.02–2.06 Å
Ni ×2 at 0.5322 0.5000 0.5932; neighbours 6 O at 2.03–2.05 Å
Ni ×2 at 0.4083 0.5000 0.7181; neighbours 6 O at 2.03–2.07 Å
Ni ×2 at 0.7803 0.5000 0.3440; neighbours 6 O at 2.03–2.06 Å
Ni ×2 at 0.6562 0.5000 0.4687; neighbours 6 O at 2.03–2.06 Å
Ni ×2 at 0.0299 0.5000 0.0947; neighbours 6 O at 2.03–2.05 Å
Ni ×2 at 0.9043 0.5000 0.2192; neighbours 6 O at 2.03–2.06 Å
O ×4 at 0.2116 0.7355 0.9055; neighbours 3 Ga at 1.88–2.02 Å, 1 Ni at 2.06 Å
O ×2 at 0.0923 0.5000 0.7855; neighbours 3 Ga at 1.90–1.99 Å, 1 Ni at 2.06 Å
O ×2 at 0.9771 0.5000 0.9047; neighbours 4 Ga at 1.92–2.05 Å
O ×2 at 0.5945 0.5000 0.7833; neighbours 3 Ga at 1.87–2.00 Å, 1 Ni at 2.07 Å
O ×4 at 0.9606 0.2432 0.6528; neighbours 2 Ga at 1.85–1.96 Å, 2 Ni at 2.03 Å
O ×2 at 0.3412 0.5000 0.5350; neighbours 3 Ga at 1.89–1.99 Å, 1 Ni at 2.05 Å
O ×4 at 0.8548 0.2444 0.7832; neighbours 2 Ga at 1.85–1.95 Å, 2 Ni at 2.03 Å
O ×2 at 0.4764 0.5000 0.8958; neighbours 2 Ga at 1.92 Å, 2 Ni at 1.97–2.02 Å
O ×2 at 0.2246 0.5000 0.6525; neighbours 3 Ga at 1.88–2.01 Å, 1 Ni at 2.05 Å
O ×2 at 0.8403 0.5000 0.5345; neighbours 3 Ga at 1.88–2.00 Å, 1 Ni at 2.06 Å
O ×4 at 0.2085 0.2430 0.4033; neighbours 2 Ga at 1.85–1.95 Å, 2 Ni at 2.03 Å
O ×2 at 0.5891 0.5000 0.2854; neighbours 3 Ga at 1.89–2.00 Å, 1 Ni at 2.06 Å
O ×4 at 0.1040 0.2433 0.5344; neighbours 2 Ga at 1.85–1.95 Å, 2 Ni at 2.03 Å
O ×2 at 0.7233 0.5000 0.6508; neighbours 3 Ga at 1.87–1.99 Å, 1 Ni at 2.05 Å
O ×2 at 0.4727 0.5000 0.4030; neighbours 3 Ga at 1.88–2.00 Å, 1 Ni at 2.05 Å
O ×2 at 0.0878 0.5000 0.2857; neighbours 3 Ga at 1.88–1.99 Å, 1 Ni at 2.06 Å
O ×4 at 0.9566 0.7427 0.1536; neighbours 2 Ga at 1.85–1.95 Å, 2 Ni at 2.03 Å
O ×4 at 0.8522 0.7426 0.2853; neighbours 2 Ga at 1.85–1.95 Å, 2 Ni at 2.03 Å
O ×2 at 0.8392 0.5000 0.0364; neighbours 3 Ga at 1.85–2.02 Å, 1 Ni at 2.05 Å
O ×2 at 0.9714 0.5000 0.4026; neighbours 3 Ga at 1.87–2.00 Å, 1 Ni at 2.06 Å
O ×2 at 0.7199 0.5000 0.1527; neighbours 3 Ga at 1.88–1.99 Å, 1 Ni at 2.06 Å
O ×2 at 0.3285 0.5000 0.0362; neighbours 3 Ga at 1.95 Å, 1 Ni at 1.98 Å
O ×4 at 0.1047 0.7315 0.0330; neighbours 2 Ga at 1.93 Å, 2 Ni at 1.94–2.03 Å
O ×2 at 0.2195 0.5000 0.1550; neighbours 3 Ga at 1.86–2.01 Å, 1 Ni at 2.05 Å
Volume 70.0 Å³ per formula unit, formation energy -326 kcal/mol

### TlBaNi2O6
Space group Cm (No. 8), 40 atoms in the conventional cell
Cell: a = 40.230 Å, b = 3.648 Å, c = 3.601 Å, β = 90.10 °
Ba ×2 at 0.5720 0.5000 0.6754; neighbours 9 O at 2.60–3.30 Å
Ba ×2 at 0.2801 0.5000 0.1788; neighbours 9 O at 2.60–3.30 Å
Tl ×2 at 0.6467 0.0000 0.1770; neighbours 6 O at 1.98–2.58 Å
Tl ×2 at 0.2053 0.0000 0.6780; neighbours 6 O at 1.98–2.58 Å
Ni ×2 at 0.4552 0.0000 0.6727; neighbours 4 O at 1.85–1.87 Å
Ni ×2 at 0.3393 0.0000 0.6806; neighbours 5 O at 1.88–1.89 Å
Ni ×2 at 0.5130 0.0000 0.1742; neighbours 5 O at 1.86–1.89 Å
Ni ×2 at 0.3972 0.5000 0.6621; neighbours 5 O at 1.80–1.90 Å
O ×2 at 0.3284 0.5000 0.6791; neighbours 2 Ni at 1.88 Å, 2 Ba at 2.65 Å
O ×2 at 0.4444 0.5000 0.6722; neighbours 3 Ni at 1.87–1.90 Å
O ×2 at 0.6540 0.5000 0.6774; neighbours 5 Tl at 2.06–2.58 Å, 1 Ba at 3.30 Å
O ×2 at 0.3890 0.5000 0.1697; neighbours 2 Ni at 1.80–1.86 Å
O ×2 at 0.1980 0.5000 0.1782; neighbours 5 Tl at 2.06–2.58 Å, 1 Ba at 3.30 Å
O ×2 at 0.5243 0.0000 0.6744; neighbours 2 Ni at 1.86 Å, 2 Ba at 2.65 Å
O ×2 at 0.5253 0.5000 0.1745; neighbours 2 Ni at 1.89 Å, 2 Ba at 2.60 Å
O ×2 at 0.2546 0.0000 0.6785; neighbours 1 Tl at 1.98 Å, 4 Ba at 2.76 Å
O ×2 at 0.3260 0.0000 0.1807; neighbours 2 Ni at 1.88 Å, 2 Ba at 2.60 Å
O ×2 at 0.4660 0.0000 0.1730; neighbours 3 Ni at 1.85–1.89 Å
O ×2 at 0.3863 0.0000 0.6925; neighbours 3 Ni at 1.88 Å
O ×2 at 0.5974 0.0000 0.1760; neighbours 1 Tl at 1.98 Å, 4 Ba at 2.76 Å
Volume 132.1 Å³ per formula unit, formation energy -247 kcal/mol